Relaxed crystal structures (computed, ±1.2 kcal/mol per atom)

Nd2Au3Ga5
Space group C2 (No. 5), 20 atoms in the conventional cell
Cell: a = 5.946 Å, b = 5.957 Å, c = 11.211 Å, β = 92.12 °
Nd ×4 at 0.2514 0.2510 0.7476; neighbours 6 Au at 3.11–3.65 Å, 10 Ga at 3.19–3.61 Å, 4 Nd at 4.21 Å
Ga ×2 at 0.5000 0.9805 0.5000; neighbours 7 Ga at 2.56–2.98 Å, 4 Nd at 3.39–3.58 Å
Ga ×2 at 0.5000 0.5150 0.5000; neighbours 7 Ga at 2.56–2.98 Å, 4 Nd at 3.41–3.56 Å
Ga ×4 at 0.2656 0.2476 0.3671; neighbours 1 Au at 2.43 Å, 4 Ga at 2.56–2.61 Å, 4 Nd at 3.19–3.29 Å
Ga ×2 at 0.5000 0.0169 0.0000; neighbours 7 Au at 2.62–2.98 Å, 4 Nd at 3.44–3.61 Å
Au ×4 at 0.7270 0.7587 0.1504; neighbours 3 Ga at 2.43–2.78 Å, 2 Au at 2.70–2.72 Å, 4 Nd at 3.11–3.27 Å
Au ×2 at 0.5000 0.4721 0.0000; neighbours 4 Au at 2.70–2.72 Å, 3 Ga at 2.71–2.98 Å, 4 Nd at 3.41–3.65 Å
Volume 198.4 Å³ per formula unit, formation energy -133 kcal/mol

---

Na18Mg20Ta4Si3S33O144
Space group P1 (No. 1), 222 atoms in the conventional cell
Cell: a = 8.604 Å, b = 14.937 Å, c = 22.039 Å, α = 90.37 °, β = 90.02 °, γ = 90.26 °
Na: neighbours 6 to 8 O at 2.22–3.00 Å
Mg: neighbours 6 O at 1.86–2.39 Å
Ta: neighbours 6 O at 1.80–2.08 Å
Si: neighbours 4 O at 1.56–1.78 Å
S: neighbours 4 O at 1.43–1.56 Å
O: neighbours 0 to 1 S at 1.43–1.56 Å, 0 to 1 Mg at 1.86–2.39 Å, 0 to 3 Na at 2.22–3.00 Å, 0 to 1 Ta at 1.80–2.08 Å, 0 to 1 Si at 1.56–1.78 Å
Volume 2832.2 Å³ per formula unit, formation energy -11305 kcal/mol

---

Ag3AsS4
Space group Pmn2_1 (No. 31), 16 atoms in the conventional cell
Cell: a = 7.755 Å, b = 6.940 Å, c = 6.584 Å
Ag ×2 at 0.0000 0.1466 0.9748; neighbours 4 S at 2.53–2.60 Å
Ag ×4 at 0.7310 0.6949 0.0206; neighbours 4 S at 2.50–2.58 Å
As ×2 at 0.0000 0.8114 0.4979; neighbours 4 S at 2.17–2.18 Å
S ×4 at 0.2289 0.6568 0.3955; neighbours 1 As at 2.18 Å, 3 Ag at 2.50–2.58 Å
S ×2 at 0.5000 0.1899 0.3267; neighbours 1 As at 2.17 Å, 3 Ag at 2.53–2.57 Å
S ×2 at 0.5000 0.9020 0.8663; neighbours 1 As at 2.17 Å, 3 Ag at 2.51–2.60 Å
Volume 177.2 Å³ per formula unit, formation energy -27 kcal/mol


Relaxed crystal structure (±0.05 eV per atom)

### VCN2
Space group R-3m (No. 166), 12 atoms in the conventional cell
Cell: a = 3.225 Å, c = 14.364 Å
V ×3 at 0.3333 0.6667 0.6667
C ×3 at 0.0000 0.0000 0.5000
N ×6 at 0.0000 0.0000 0.5853
Volume 43.1 Å³ per formula unit, formation energy -0.94 eV per formula unit